Crystal structures (calculated, machine-learned potential, ±1.2 kcal/mol per atom)

Li3Co2Ge2O8
Space group P1 (No. 1), 15 atoms in the conventional cell
Cell: a = 4.988 Å, b = 5.511 Å, c = 6.226 Å, α = 90.43 °, β = 90.13 °, γ = 90.79 °
Li ×1 at 0.9861 0.6598 0.2468
Li ×1 at 0.9890 0.6625 0.7505
Li ×1 at 0.5028 0.3312 0.7525
Co ×1 at 0.0060 0.1726 0.0063
Co ×1 at 0.4865 0.8276 0.4971
Ge ×1 at 0.5045 0.8413 0.9966
Ge ×1 at 0.9960 0.1708 0.5012
O ×1 at 0.8545 0.8310 0.9984
O ×1 at 0.3904 0.1335 0.9792
O ×1 at 0.3793 0.7071 0.2339
O ×1 at 0.9135 0.3279 0.2738
O ×1 at 0.8655 0.8656 0.5000
O ×1 at 0.3464 0.1342 0.5217
O ×1 at 0.8902 0.3253 0.7315
O ×1 at 0.3946 0.6761 0.7609
Volume 171.1 Å³ per formula unit, formation energy -645 kcal/mol

SrCaI4
Space group Pbcn (No. 60), 24 atoms in the conventional cell
Cell: a = 7.014 Å, b = 18.509 Å, c = 7.839 Å
Sr ×4 at 0.5000 0.9330 0.2500
Ca ×4 at 0.5000 0.6853 0.2500
I ×8 at 0.7621 0.9393 0.5879
I ×8 at 0.7565 0.8051 0.0877
Volume 254.5 Å³ per formula unit, formation energy -258 kcal/mol

Sb2S3
Space group Pnma (No. 62), 20 atoms in the conventional cell
Cell: a = 11.263 Å, b = 3.812 Å, c = 11.157 Å
Sb ×4 at 0.8505 0.7500 0.4650
Sb ×4 at 0.9716 0.2500 0.1739
S ×4 at 0.8742 0.7500 0.0608
S ×4 at 0.0502 0.7500 0.3771
S ×4 at 0.2926 0.2500 0.1914
Volume 119.8 Å³ per formula unit, formation energy -35 kcal/mol

Sc2Ti2O7
Space group C2/m (No. 12), 22 atoms in the conventional cell
Cell: a = 6.337 Å, b = 8.882 Å, c = 5.158 Å, β = 100.21 °
Sc ×4 at 0.5000 0.1868 0.5000
Ti ×4 at 0.2548 0.0000 0.8943
O ×8 at 0.2291 0.8276 0.6997
O ×4 at 0.4325 0.0000 0.2316
O ×2 at 0.0000 0.0000 0.0000
Volume 142.9 Å³ per formula unit, formation energy -907 kcal/mol

LiMn2F5
Space group P2_1/c (No. 14), 64 atoms in the conventional cell
Cell: a = 5.319 Å, b = 10.651 Å, c = 14.062 Å, β = 111.29 °
Li ×4 at 0.7458 0.9242 0.5374
Li ×4 at 0.8604 0.4179 0.7051
Mn ×4 at 0.4440 0.5196 0.1781
Mn ×4 at 0.8244 0.2181 0.5425
Mn ×4 at 0.6809 0.5211 0.4177
Mn ×4 at 0.9076 0.6988 0.6652
F ×4 at 0.0495 0.1460 0.9782
F ×4 at 0.4684 0.1845 0.4078
F ×4 at 0.1406 0.4062 0.0695
F ×4 at 0.9381 0.3723 0.8570
F ×4 at 0.8484 0.0310 0.8009
F ×4 at 0.3503 0.4253 0.3049
F ×4 at 0.4998 0.6441 0.3012
F ×4 at 0.6339 0.0657 0.5860
F ×4 at 0.6492 0.4037 0.5359
F ×4 at 0.0046 0.7675 0.8083
Volume 92.8 Å³ per formula unit, formation energy -545 kcal/mol

CeIrGe3
Space group I4mm (No. 107), 10 atoms in the conventional cell
Cell: a = 4.381 Å, c = 9.984 Å
Ce ×2 at 0.5000 0.5000 0.9217
Ge ×4 at 0.0000 0.5000 0.6563
Ge ×2 at 0.0000 0.0000 0.9992
Ir ×2 at 0.0000 0.0000 0.7610
Volume 95.8 Å³ per formula unit, formation energy -87 kcal/mol

* * *

Crystal structures (±5 kJ/mol per atom)

Na11TiNb2Si4P2O25F
Space group P1 (No. 1), 46 atoms in the conventional cell
Cell: a = 5.485 Å, b = 7.134 Å, c = 14.374 Å, α = 92.56 °, β = 95.36 °, γ = 90.75 °
Na ×1 at 0.4851 0.7407 0.4978; neighbours 1 F at 2.24 Å, 5 O at 2.29–2.52 Å
Na ×1 at 0.4928 0.2644 0.4934; neighbours 5 O at 2.24–2.67 Å, 1 F at 2.33 Å
Na ×1 at 0.7557 0.7626 0.9206; neighbours 6 O at 2.24–3.01 Å
Na ×1 at 0.2469 0.2380 0.0791; neighbours 6 O at 2.24–3.04 Å
Na ×1 at 0.8194 0.5186 0.1012; neighbours 5 O at 2.21–3.04 Å
Na ×1 at 0.1838 0.4813 0.8988; neighbours 4 O at 2.21–2.37 Å
Na ×1 at 0.2909 0.5071 0.2654; neighbours 1 F at 2.25 Å, 7 O at 2.31–2.87 Å
Na ×1 at 0.7079 0.4928 0.7365; neighbours 8 O at 2.29–2.85 Å
Na ×1 at 0.8077 0.9934 0.1334; neighbours 6 O at 2.24–2.59 Å
Na ×1 at 0.1941 0.0064 0.8665; neighbours 6 O at 2.24–2.58 Å
Na ×1 at 0.9973 0.0018 0.5001; neighbours 6 O at 2.32–2.59 Å
Ti ×1 at 0.9721 0.5011 0.5081; neighbours 5 O at 1.69–2.05 Å, 1 F at 2.16 Å
Nb ×1 at 0.3012 0.9904 0.2828; neighbours 6 O at 1.76–2.22 Å
Nb ×1 at 0.7002 0.0082 0.7162; neighbours 6 O at 1.76–2.23 Å
Si ×1 at 0.7997 0.7054 0.3148; neighbours 4 O at 1.59–1.64 Å
Si ×1 at 0.2037 0.2943 0.6848; neighbours 4 O at 1.60–1.65 Å
Si ×1 at 0.1831 0.7200 0.6978; neighbours 4 O at 1.60–1.65 Å
Si ×1 at 0.8201 0.2800 0.3033; neighbours 4 O at 1.60–1.65 Å
P ×1 at 0.3143 0.7556 0.0664; neighbours 4 O at 1.53–1.57 Å
P ×1 at 0.6889 0.2439 0.9338; neighbours 4 O at 1.53–1.57 Å
O ×1 at 0.5901 0.7576 0.0572; neighbours 1 P at 1.53 Å, 3 Na at 2.21–2.24 Å
O ×1 at 0.4129 0.2419 0.9428; neighbours 1 P at 1.53 Å, 3 Na at 2.21–2.24 Å
O ×1 at 0.8402 0.7008 0.4258; neighbours 1 Si at 1.59 Å, 1 Ti at 1.99 Å, 2 Na at 2.30–2.46 Å
O ×1 at 0.1650 0.3024 0.5737; neighbours 1 Si at 1.60 Å, 1 Ti at 2.00 Å, 2 Na at 2.24–2.48 Å
O ×1 at 0.1718 0.7724 0.9701; neighbours 1 P at 1.54 Å, 3 Na at 2.28–2.33 Å
O ×1 at 0.8304 0.2271 0.0305; neighbours 1 P at 1.54 Å, 3 Na at 2.28–2.33 Å
O ×1 at 0.2554 0.9315 0.1295; neighbours 1 P at 1.57 Å, 1 Nb at 2.22 Å, 2 Na at 2.33–2.51 Å
O ×1 at 0.7494 0.0690 0.8706; neighbours 1 P at 1.57 Å, 1 Nb at 2.23 Å, 2 Na at 2.33–2.49 Å
O ×1 at 0.5338 0.7843 0.2807; neighbours 1 Si at 1.61 Å, 1 Nb at 1.96 Å, 1 Na at 2.36 Å
O ×1 at 0.4679 0.2141 0.7197; neighbours 1 Si at 1.61 Å, 1 Nb at 1.96 Å, 1 Na at 2.36 Å
O ×1 at 0.9449 0.8003 0.7459; neighbours 1 Si at 1.63 Å, 1 Nb at 2.05 Å, 3 Na at 2.51–2.83 Å
O ×1 at 0.0577 0.1992 0.2548; neighbours 1 Si at 1.63 Å, 1 Nb at 2.04 Å, 3 Na at 2.52–2.84 Å
O ×1 at 0.2366 0.5726 0.1092; neighbours 1 P at 1.54 Å, 3 Na at 2.31–2.41 Å
O ×1 at 0.7669 0.4276 0.8916; neighbours 1 P at 1.54 Å, 4 Na at 2.29–3.04 Å
O ×1 at 0.7981 0.4936 0.2645; neighbours 2 Si at 1.64 Å, 3 Na at 2.38–2.79 Å
O ×1 at 0.2056 0.5056 0.7360; neighbours 2 Si at 1.65 Å, 3 Na at 2.37–2.76 Å
O ×1 at 0.6759 0.9831 0.5935; neighbours 1 Nb at 1.76 Å, 3 Na at 2.32–2.67 Å
O ×1 at 0.3195 0.0117 0.4059; neighbours 1 Nb at 1.76 Å, 3 Na at 2.29–2.52 Å
O ×1 at 0.4316 0.8282 0.7443; neighbours 1 Si at 1.63 Å, 1 Nb at 2.02 Å, 3 Na at 2.58–3.01 Å
O ×1 at 0.5713 0.1710 0.2573; neighbours 1 Si at 1.63 Å, 1 Nb at 2.02 Å, 3 Na at 2.59–3.04 Å
O ×1 at 0.0109 0.8188 0.2698; neighbours 1 Si at 1.61 Å, 1 Nb at 1.99 Å, 2 Na at 2.55–2.72 Å
O ×1 at 0.9899 0.1801 0.7279; neighbours 1 Si at 1.61 Å, 1 Nb at 1.98 Å, 2 Na at 2.57–2.74 Å
O ×1 at 0.1604 0.7111 0.5858; neighbours 1 Si at 1.60 Å, 1 Ti at 2.04 Å, 2 Na at 2.29–2.59 Å
O ×1 at 0.8412 0.2898 0.4151; neighbours 1 Si at 1.60 Å, 1 Ti at 2.05 Å, 2 Na at 2.32–2.55 Å
O ×1 at 0.7360 0.4972 0.5761; neighbours 1 Ti at 1.69 Å, 3 Na at 2.33–2.48 Å
F ×1 at 0.2719 0.5030 0.4209; neighbours 1 Ti at 2.16 Å, 3 Na at 2.24–2.33 Å
Volume 559.4 Å³ per formula unit, formation energy -12406 kJ/mol

SnH22Cl6O10
Space group P2_1/c (No. 14), 78 atoms in the conventional cell
Cell: a = 8.919 Å, b = 7.188 Å, c = 16.082 Å, β = 121.14 °
Sn ×2 at 0.5000 0.5000 0.5000; neighbours 6 Cl at 2.41–2.44 Å
H ×4 at 0.9779 0.3912 0.2431; neighbours 1 O at 0.98 Å
H ×4 at 0.8668 0.2979 0.1428; neighbours 1 O at 0.97 Å
H ×4 at 0.3595 0.2379 0.2077; neighbours 1 O at 0.98 Å
H ×4 at 0.0226 0.5040 0.1346; neighbours 1 O at 1.03 Å
H ×4 at 0.6400 0.9057 0.4178; neighbours 1 O at 0.97 Å
H ×4 at 0.4577 0.5150 0.1800; neighbours 1 O at 0.98 Å
H ×4 at 0.8356 0.5028 0.3174; neighbours 1 O at 0.98 Å
H ×4 at 0.3286 0.2058 0.2926; neighbours 1 O at 0.97 Å
H ×4 at 0.8209 0.4552 0.8882; neighbours 1 O at 1.01 Å
H ×4 at 0.0356 0.0099 0.8962; neighbours 1 O at 0.97 Å
H ×4 at 0.0698 0.7768 0.6224; neighbours 1 O at 1.01 Å
Cl ×4 at 0.3396 0.2079 0.4435; neighbours 1 Sn at 2.44 Å
Cl ×4 at 0.3490 0.8872 0.8351; neighbours 1 Sn at 2.41 Å
Cl ×4 at 0.2693 0.6271 0.5220; neighbours 1 Sn at 2.44 Å
O ×4 at 0.9397 0.0773 0.8430; neighbours 2 H at 0.97 Å
O ×4 at 0.0223 0.6410 0.8158; neighbours 2 H at 0.97 Å
O ×4 at 0.3522 0.0589 0.6381; neighbours 2 H at 0.97 Å
O ×4 at 0.3504 0.1405 0.2472; neighbours 2 H at 0.97 Å
O ×4 at 0.9380 0.4088 0.9010; neighbours 3 H at 1.01–1.03 Å
Volume 441.3 Å³ per formula unit, formation energy -4188 kJ/mol

Mg3Si4
Space group P1 (No. 1), 14 atoms in the conventional cell
Cell: a = 6.069 Å, b = 6.365 Å, c = 7.847 Å, α = 67.26 °, β = 72.03 °, γ = 84.69 °
Mg ×1 at 0.1260 0.5411 0.4495; neighbours 5 Si at 2.58–3.06 Å, 3 Mg at 3.04–3.38 Å
Mg ×1 at 0.4506 0.6988 0.7572; neighbours 6 Si at 2.64–3.06 Å, 4 Mg at 3.06–3.42 Å
Mg ×1 at 0.9163 0.4573 0.8763; neighbours 7 Si at 2.85–3.09 Å, 4 Mg at 3.04–3.42 Å
Mg ×1 at 0.3589 0.1733 0.0776; neighbours 5 Si at 2.75–3.15 Å, 2 Mg at 3.29–3.47 Å
Mg ×1 at 0.7560 0.2822 0.3407; neighbours 5 Si at 2.72–2.91 Å, 4 Mg at 3.20–3.38 Å
Mg ×1 at 0.7007 0.7904 0.3313; neighbours 4 Si at 2.72–2.78 Å, 5 Mg at 3.06–3.47 Å
Si ×1 at 0.9458 0.8942 0.5367; neighbours 2 Si at 2.36–2.43 Å, 5 Mg at 2.64–3.06 Å
Si ×1 at 0.2922 0.2075 0.6857; neighbours 3 Si at 2.35–2.42 Å, 3 Mg at 2.58–3.15 Å
Si ×1 at 0.5344 0.6291 0.1110; neighbours 2 Si at 2.43–2.46 Å, 5 Mg at 2.77–2.93 Å
Si ×1 at 0.1427 0.5729 0.1026; neighbours 2 Si at 2.38–2.46 Å, 5 Mg at 2.62–2.88 Å
Si ×1 at 0.7629 0.9464 0.8394; neighbours 4 Si at 2.34–2.43 Å, 2 Mg at 2.93–3.09 Å
Si ×1 at 0.0457 0.9632 0.9811; neighbours 3 Si at 2.34–2.38 Å, 3 Mg at 2.77–3.02 Å
Si ×1 at 0.6447 0.3245 0.6939; neighbours 2 Si at 2.36–2.38 Å, 5 Mg at 2.71–3.06 Å
Si ×1 at 0.3295 0.0190 0.4636; neighbours 2 Si at 2.36–2.42 Å, 4 Mg at 2.67–2.91 Å
Volume 132.9 Å³ per formula unit, formation energy 44 kJ/mol